Mixtures of solids and their lowest-energy products at 0 K (computed)

Dy2Te3 + 3 Tl2Te3 ⟶ 2 DyTe3 + 6 TlTe   -12 ± 14 kcal/mol
MgI2 + 2 Na ⟶ Mg + 2 NaI   -51 ± 2 kcal/mol
3 Ge3N4 + 3 Li3N ⟶ Li5GeN3 + 4 LiGe2N3   -170 ± 30 kcal/mol
ZnO + Tl: no products of lower energy found
TaBr5 + ScBr3: no products of lower energy found
LuF3 + V: no products of lower energy found
CuCl2 + ReCl4: no products of lower energy found
BeTe + Ir: no products of lower energy found
Tm2Se3 + La2Se3: no products of lower energy found
2 AgI + Mn ⟶ 2 Ag + MnI2   -32 ± 2 kcal/mol

* * *

Dy2Te3 + CaTe: no products of lower energy found
XeF2 + Be → Xe + BeF2   -211 ± 1.8 kcal/mol
Ge3N4 + Mn3N2 → 3 MnGeN2   -37 ± 9 kcal/mol
MoTe2 + 4 Rb → Mo + 2 Rb2Te   -139 ± 6 kcal/mol
4 PuSe2 + 3 Dy2Se3 → Dy6Se11 + 2 Pu2Se3   -2 ± 19 kcal/mol
Ce2S3 + U → 2 CeS + US   -17 ± 12 kcal/mol
2 CrN + 3 Mg → 2 Cr + Mg3N2   -49 ± 14 kcal/mol
ThBr4 + DyBr3: no products of lower energy found
Yb2O3 + UO3: no products of lower energy found
WCl4 + ThCl4: no products of lower energy found

* * *

Dy2Te3 + 3 Ca → 2 Dy + 3 CaTe
Formation energies (eV): Dy2Te3 -8.27; Ca 0.00; Dy 0.00; CaTe -3.79.
ΔE = 2×(0.00) + 3×(-3.79) − 1×(-8.27) − 3×(0.00) = -3.10 ± 0.3 eV

ScBr3 + FeBr3: no products of lower energy found

3 SiO2 + 7 Ti → 2 Ti2O3 + 3 TiSi
Formation energies (eV): SiO2 -9.555; Ti 0.000; Ti2O3 -15.760; TiSi -1.481.
ΔE = 2×(-15.760) + 3×(-1.481) − 3×(-9.555) − 7×(0.000) ≈ -7.30 ± 0.3 eV

KF + Hf: no products of lower energy found

HfF4 + NbF5: no products of lower energy found

5 B2O3 + 3 Tm2O3 → 2 Tm3B5O12
Formation energies (eV): B2O3 -13.42; Tm2O3 -19.70; Tm3B5O12 -65.85.
ΔE = 2×(-65.85) − 5×(-13.42) − 3×(-19.70) = -5.50 ± 0.7 eV

CCl4 + HoCl3: no products of lower energy found

SiF4 + AuF3: no products of lower energy found

* * *

Dy2Te3 + Bi2Te3: no products of lower energy found
LaCl3 + Hf: no products of lower energy found
PI3 + BiI3: no products of lower energy found
RhI3 + HfI4: no products of lower energy found
CuBr2 + ThBr4: no products of lower energy found
WF6 + 6 Cs -> W + 6 CsF   -15.93 ± 0.3 eV

* * *

Dy2Te3 + SrTe: no products of lower energy found

WCl6 + 2 EuCl2 -> 2 EuCl3 + WCl4
Formation energies (kJ/mol): WCl6 -613.0; EuCl2 -825.5; EuCl3 -928.4; WCl4 -466.8.
ΔE = 2×(-928.4) + 1×(-466.8) − 1×(-613.0) − 2×(-825.5) ≈ -60 ± 9 kJ/mol

LuN + TmN: no products of lower energy found

PbCl2 + WCl6: no products of lower energy found

SiSe2 + 4 FeSe -> 3 FeSe2 + FeSi
Formation energies (kJ/mol): SiSe2 -151.4; FeSe -56.7; FeSe2 -123.5; FeSi -75.0.
ΔE = 3×(-123.5) + 1×(-75.0) − 1×(-151.4) − 4×(-56.7) ≈ -67 ± 30 kJ/mol

3 TaCl5 + 5 Ce -> 3 Ta + 5 CeCl3
Formation energies (kJ/mol): TaCl5 -872.93; Ce 0.00; Ta 0.00; CeCl3 -1058.65.
ΔE = 3×(0.00) + 5×(-1058.65) − 3×(-872.93) − 5×(0.00) ≈ -2674 ± 40 kJ/mol

* * *

Crystal structures of Dy2Te3 (±3 kJ/mol)

a) Fddd, 170.8 Å³ per formula unit, relative energy 0.0 kJ/mol; a = 8.653 Å, b = 12.192 Å, c = 25.897 Å; origin choice 2
   Dy (0.125, 0.625, 0.208): 6 Te at 3.05 Å, 8 Dy at 4.30–4.34 Å
   Dy (0.625, 0.125, 0.874): 6 Te at 3.04–3.06 Å, 7 Dy at 4.30–4.34 Å
   Te (0.374, 0.125, 0.125): 4 Dy at 3.05–3.06 Å
   Te (0.374, 0.126, 0.792): 4 Dy at 3.04–3.06 Å
b) R-3m, 170.3 Å³ per formula unit, relative energy 36.0 kJ/mol; a = 4.356 Å, c = 31.096 Å
   Dy (0.667, 0.333, 0.230): 6 Te at 2.96–3.19 Å, 9 Dy at 4.36–4.67 Å
   Te (0.333, 0.667, 0.386): 3 Dy at 2.96 Å
   Te (0.333, 0.667, 0.167): 6 Dy at 3.19 Å

* * *

Mixtures of solids and their lowest-energy products at 0 K

Dy2Te3 + Mn: no products of lower energy found
5 TcCl4 + 4 Pa → 5 Tc + 4 PaCl5   -29.10 ± 0.6 eV
BeBr2 + HgBr2: no products of lower energy found

* * *

Relaxed crystal structure (±0.05 eV per atom)

### DyTiFe5Co6
Space group Imm2 (No. 44), 26 atoms in the conventional cell
Cell: a = 4.704 Å, b = 8.459 Å, c = 8.362 Å
Dy ×2 at 0.0000 0.5000 0.9976; neighbours 9 Co at 2.89–3.03 Å, 10 Fe at 3.02–3.20 Å, 1 Ti at 3.16 Å, 2 Dy at 4.70 Å
Ti ×2 at 0.0000 0.5000 0.3750; neighbours 9 Co at 2.31–2.84 Å, 4 Fe at 2.65 Å, 1 Dy at 3.16 Å
Fe ×8 at 0.2484 0.7501 0.7468; neighbours 3 Fe at 2.34–2.43 Å, 6 Co at 2.40–2.59 Å, 1 Ti at 2.65 Å, 2 Dy at 3.20 Å
Fe ×2 at 0.5000 0.5000 0.7711; neighbours 4 Fe at 2.43 Å, 6 Co at 2.56–2.66 Å, 2 Dy at 3.02 Å
Co ×4 at 0.0000 0.2218 0.4974; neighbours 5 Fe at 2.40–2.66 Å, 1 Ti at 2.57 Å, 4 Co at 2.62–2.68 Å, 2 Dy at 3.01 Å
Co ×2 at 0.5000 0.5000 0.2217; neighbours 4 Fe at 2.42 Å, 4 Co at 2.62–2.65 Å, 2 Ti at 2.68 Å, 2 Dy at 3.01 Å
Co ×4 at 0.5000 0.6417 0.5005; neighbours 6 Co at 2.40–2.93 Å, 5 Fe at 2.55–2.59 Å, 2 Ti at 2.84 Å, 1 Dy at 3.03 Å
Co ×2 at 0.0000 0.5000 0.6515; neighbours 1 Ti at 2.31 Å, 6 Fe at 2.54 Å, 6 Co at 2.68–2.93 Å, 1 Dy at 2.89 Å
Volume 166.4 Å³ per formula unit, formation energy −1.46 eV per formula unit

* * *

Relaxed crystal structures (±5 kJ/mol per atom)

DyTiO3
Space group Pnma (No. 62), 20 atoms in the conventional cell
Cell: a = 5.721 Å, b = 7.554 Å, c = 5.307 Å
Dy ×4 at 0.9247 0.2500 0.9752; neighbours 8 O at 2.25–2.67 Å
Ti ×4 at 0.5000 0.5000 0.0000; neighbours 6 O at 2.01–2.08 Å
O ×4 at 0.5420 0.2500 0.1208; neighbours 2 Ti at 2.01 Å, 2 Dy at 2.25–2.32 Å
O ×8 at 0.8089 0.5572 0.1895; neighbours 2 Ti at 2.02–2.08 Å, 3 Dy at 2.28–2.67 Å
Volume 57.3 Å³ per formula unit, formation energy -1706 kJ/mol

TiSe
Space group P4/nmm (No. 129), 4 atoms in the conventional cell, origin choice 2
Cell: a = 4.175 Å, c = 5.176 Å
Ti ×2 at 0.2500 0.7500 0.0000; neighbours 4 Se at 2.53 Å
Se ×2 at 0.2500 0.2500 0.2746; neighbours 4 Ti at 2.53 Å
Volume 45.1 Å³ per formula unit, formation energy -174 kJ/mol

CaMg14Bi
Space group Amm2 (No. 38), 32 atoms in the conventional cell
Cell: a = 10.558 Å, b = 6.363 Å, c = 11.398 Å
Ca ×2 at 0.5000 0.5000 0.6666; neighbours 2 Bi at 3.18 Å, 10 Mg at 3.25–3.34 Å
Mg ×2 at 0.0000 0.5000 0.6692; neighbours 12 Mg at 3.14–3.28 Å
Mg ×2 at 0.0000 0.0000 0.6712; neighbours 12 Mg at 3.15–3.31 Å
Mg ×4 at 0.5000 0.7551 0.4170; neighbours 8 Mg at 3.12–3.34 Å, 2 Bi at 3.19–3.33 Å, 2 Ca at 3.25–3.28 Å
Mg ×4 at 0.0000 0.7482 0.4175; neighbours 12 Mg at 3.12–3.31 Å
Mg ×8 at 0.2377 0.7495 0.5806; neighbours 10 Mg at 3.12–3.34 Å, 1 Bi at 3.33 Å, 1 Ca at 3.34 Å
Mg ×4 at 0.2429 0.0000 0.3347; neighbours 11 Mg at 3.17–3.30 Å, 1 Ca at 3.32 Å
Mg ×4 at 0.2516 0.5000 0.3357; neighbours 11 Mg at 3.18–3.32 Å, 1 Bi at 3.29 Å
Bi ×2 at 0.5000 0.0000 0.6615; neighbours 2 Ca at 3.18 Å, 10 Mg at 3.19–3.33 Å
Volume 382.9 Å³ per formula unit, formation energy -67 kJ/mol

Na2La2Ti3O10
Space group I4/mmm (No. 139), 34 atoms in the conventional cell
Cell: a = 3.837 Å, c = 28.339 Å
Na ×4 at 0.5000 0.5000 0.2108; neighbours 9 O at 2.27–2.91 Å
La ×4 at 0.5000 0.5000 0.0752; neighbours 12 O at 2.53–2.87 Å
Ti ×4 at 0.5000 0.5000 0.3519; neighbours 6 O at 1.73–2.29 Å
Ti ×2 at 0.0000 0.0000 0.0000; neighbours 6 O at 1.91 Å
O ×8 at 0.5000 0.0000 0.3664; neighbours 2 Ti at 1.96 Å, 2 La at 2.53 Å, 2 Na at 2.91 Å
O ×4 at 0.5000 0.5000 0.2908; neighbours 1 Ti at 1.73 Å, 5 Na at 2.27–2.71 Å
O ×4 at 0.5000 0.0000 0.5000; neighbours 2 Ti at 1.92 Å, 4 La at 2.87 Å
O ×4 at 0.0000 0.0000 0.0675; neighbours 2 Ti at 1.91–2.29 Å, 4 La at 2.72 Å
Volume 208.6 Å³ per formula unit, formation energy -5426 kJ/mol

Nd4IrSn8
Space group Pmm2 (No. 25), 13 atoms in the conventional cell
Cell: a = 4.412 Å, b = 4.490 Å, c = 16.901 Å
Nd ×1 at 0.0000 0.0000 0.0965; neighbours 10 Sn at 3.17–3.51 Å, 1 Ir at 3.65 Å, 6 Nd at 3.97–4.49 Å
Nd ×1 at 0.0000 0.5000 0.6087; neighbours 10 Sn at 3.20–3.34 Å, 6 Nd at 4.25–4.49 Å
Nd ×1 at 0.5000 0.5000 0.3939; neighbours 10 Sn at 3.36–3.80 Å, 4 Ir at 3.43 Å, 6 Nd at 4.25–4.49 Å
Nd ×1 at 0.5000 0.0000 0.9013; neighbours 10 Sn at 3.20–3.45 Å, 6 Nd at 3.97–4.49 Å
Sn ×1 at 0.0000 0.5000 0.2330; neighbours 2 Ir at 2.62 Å, 4 Sn at 3.15 Å, 4 Nd at 3.22–3.50 Å
Sn ×1 at 0.0000 0.0000 0.7534; neighbours 4 Sn at 3.15 Å, 4 Nd at 3.32 Å
Sn ×1 at 0.5000 0.0000 0.2315; neighbours 2 Ir at 2.60 Å, 4 Sn at 3.15 Å, 4 Nd at 3.17–3.55 Å
Sn ×1 at 0.5000 0.5000 0.7574; neighbours 4 Sn at 3.15 Å, 4 Nd at 3.31–3.34 Å
Sn ×1 at 0.0000 0.0000 0.4636; neighbours 1 Ir at 2.55 Å, 2 Sn at 2.90 Å, 6 Nd at 3.32–3.36 Å
Sn ×1 at 0.0000 0.5000 0.9366; neighbours 2 Sn at 2.99 Å, 6 Nd at 3.20–3.51 Å
Sn ×1 at 0.5000 0.5000 0.0562; neighbours 2 Sn at 2.99 Å, 6 Nd at 3.22–3.45 Å
Sn ×1 at 0.5000 0.0000 0.5754; neighbours 2 Sn at 2.90 Å, 6 Nd at 3.20–3.80 Å
Ir ×1 at 0.0000 0.0000 0.3126; neighbours 5 Sn at 2.55–2.62 Å, 5 Nd at 3.43–3.65 Å
Volume 334.8 Å³ per formula unit, formation energy -938 kJ/mol

NiFe2Se4
Space group C2/m (No. 12), 14 atoms in the conventional cell
Cell: a = 12.478 Å, b = 3.480 Å, c = 6.128 Å, β = 117.03 °
Fe ×4 at 0.2573 0.5000 0.8038; neighbours 6 Se at 2.40–2.61 Å
Ni ×2 at 0.5000 0.0000 0.5000; neighbours 6 Se at 2.44–2.49 Å
Se ×4 at 0.3933 0.0000 0.0542; neighbours 3 Fe at 2.40–2.43 Å, 1 Ni at 2.44 Å
Se ×4 at 0.1377 0.0000 0.4795; neighbours 2 Ni at 2.49 Å, 3 Fe at 2.55–2.61 Å
Volume 118.5 Å³ per formula unit, formation energy -236 kJ/mol

* * *

Relaxed crystal structures (±3 kJ/mol per atom)

### Dy2TiO5
Space group P1 (No. 1), 40 atoms in the conventional cell
Cell: a = 7.041 Å, b = 7.258 Å, c = 12.827 Å, α = 90.71 °, β = 103.70 °, γ = 118.72 °
Dy ×1; neighbours 5 O at 2.11–2.23 Å
Dy ×1; neighbours 7 O at 2.22–2.53 Å
Dy ×1; neighbours 6 O at 2.15–2.39 Å
Dy ×1; neighbours 8 O at 2.24–3.14 Å
Dy ×1; neighbours 6 O at 2.13–2.56 Å
Dy ×1; neighbours 7 O at 2.21–2.68 Å
Dy ×1; neighbours 7 O at 2.23–2.52 Å
Dy ×1; neighbours 8 O at 2.09–2.99 Å
Dy ×1; neighbours 7 O at 2.18–2.52 Å
Dy ×1; neighbours 7 O at 2.18–3.00 Å
Ti ×1; neighbours 5 O at 1.82–2.03 Å
Ti ×1; neighbours 5 O at 1.85–2.15 Å
Ti ×1; neighbours 5 O at 1.79–2.12 Å
Ti ×1; neighbours 5 O at 1.79–1.99 Å
Ti ×1; neighbours 6 O at 1.89–2.16 Å
O ×1; neighbours 4 Dy at 2.22–2.37 Å
O ×1; neighbours 1 Ti at 1.86 Å, 3 Dy at 2.20–2.56 Å
O ×1; neighbours 1 Ti at 1.87 Å, 3 Dy at 2.31–3.00 Å
O ×1; neighbours 1 Ti at 1.85 Å, 3 Dy at 2.32–2.68 Å
O ×1; neighbours 4 Dy at 2.11–2.25 Å
O ×1; neighbours 1 Ti at 1.82 Å, 3 Dy at 2.24–2.31 Å
O ×1; neighbours 2 Ti at 1.89–1.92 Å, 2 Dy at 2.48–3.14 Å
O ×1; neighbours 4 Dy at 2.19–2.40 Å
O ×1; neighbours 4 Dy at 2.21–2.41 Å
O ×1; neighbours 1 Ti at 1.79 Å, 2 Dy at 2.44–2.52 Å
O ×1; neighbours 1 Ti at 1.86 Å, 3 Dy at 2.28–2.37 Å
O ×1; neighbours 2 Ti at 1.87–2.16 Å, 2 Dy at 2.49–2.52 Å
O ×1; neighbours 2 Ti at 1.79–2.06 Å, 1 Dy at 2.34 Å
O ×1; neighbours 2 Ti at 1.89–1.98 Å, 2 Dy at 2.47 Å
O ×1; neighbours 2 Ti at 1.92 Å, 2 Dy at 2.53–2.80 Å
O ×1; neighbours 1 Ti at 1.86 Å, 2 Dy at 2.23–2.28 Å
O ×1; neighbours 1 Ti at 1.98 Å, 3 Dy at 2.28–2.52 Å
O ×1; neighbours 1 Ti at 2.15 Å, 3 Dy at 2.16–2.29 Å
O ×1; neighbours 2 Ti at 1.93–2.03 Å, 2 Dy at 2.47 Å
O ×1; neighbours 3 Dy at 2.09–2.18 Å
O ×1; neighbours 1 Ti at 1.85 Å, 2 Dy at 2.15–2.24 Å
O ×1; neighbours 4 Dy at 2.28–2.37 Å
O ×1; neighbours 2 Ti at 1.86–2.12 Å, 2 Dy at 2.21–2.39 Å
O ×1; neighbours 2 Ti at 1.89–1.99 Å, 2 Dy at 2.32–2.99 Å
O ×1; neighbours 3 Dy at 2.14–2.24 Å
Volume 110.5 Å³ per formula unit, formation energy -2761 kJ/mol

### ZnNb5P9O36
Space group P3c1 (No. 158), 102 atoms in the conventional cell
Cell: a = 8.630 Å, c = 22.101 Å
Nb ×2; neighbours 6 O at 1.92–1.97 Å
Nb ×2; neighbours 6 O at 1.94–1.96 Å
Nb ×2; neighbours 6 O at 1.95 Å
Nb ×2; neighbours 6 O at 1.90–1.99 Å
Nb ×2; neighbours 6 O at 1.90–2.02 Å
Zn ×2; neighbours 6 O at 2.03–2.08 Å
P ×6; neighbours 4 O at 1.46–1.56 Å
P ×6; neighbours 4 O at 1.47–1.56 Å
P ×6; neighbours 4 O at 1.52–1.53 Å
O ×6; neighbours 1 P at 1.55 Å, 1 Nb at 1.92 Å
O ×6; neighbours 1 P at 1.54 Å, 1 Nb at 1.96 Å
O ×6; neighbours 1 P at 1.47 Å, 1 Zn at 2.08 Å
O ×6; neighbours 1 P at 1.55 Å, 1 Nb at 1.95 Å
O ×6; neighbours 1 P at 1.52 Å, 1 Nb at 1.99 Å
O ×6; neighbours 1 P at 1.52 Å, 1 Nb at 2.02 Å
O ×6; neighbours 1 P at 1.53 Å, 1 Nb at 1.97 Å
O ×6; neighbours 1 P at 1.55 Å, 1 Nb at 1.94 Å
O ×6; neighbours 1 P at 1.46 Å, 1 Zn at 2.03 Å
O ×6; neighbours 1 P at 1.53 Å, 1 Nb at 1.96 Å
O ×6; neighbours 1 P at 1.56 Å, 1 Nb at 1.90 Å
O ×6; neighbours 1 P at 1.56 Å, 1 Nb at 1.90 Å
Volume 712.7 Å³ per formula unit, formation energy -12813 kJ/mol
Same arrangement of atoms: ZnTa5P9O36, CaNb5P9O36, MgTa5P9O36

### LiMnF3
Space group Ibam (No. 72), 40 atoms in the conventional cell
Cell: a = 8.809 Å, b = 11.899 Å, c = 4.561 Å
Li ×8; neighbours 4 F at 1.80–1.82 Å
Mn ×8; neighbours 6 F at 1.98–2.33 Å
F ×8; neighbours 2 Li at 1.82 Å, 1 Mn at 1.98 Å
F ×8; neighbours 4 Mn at 2.19–2.33 Å
F ×8; neighbours 2 Li at 1.80 Å, 1 Mn at 1.98 Å
Volume 59.8 Å³ per formula unit, formation energy -1429 kJ/mol

### Co3OF5
Space group P-1 (No. 2), 18 atoms in the conventional cell
Cell: a = 5.574 Å, b = 5.585 Å, c = 7.347 Å, α = 72.43 °, β = 72.35 °, γ = 70.25 °
Co ×1; neighbours 2 O at 1.98 Å, 4 F at 2.05–2.10 Å
Co ×1; neighbours 6 F at 1.96–2.05 Å
Co ×2; neighbours 1 O at 1.74 Å, 5 F at 2.01–2.04 Å
Co ×2; neighbours 1 O at 1.98 Å, 5 F at 2.03–2.07 Å
O ×2; neighbours 3 Co at 1.74–1.98 Å
F ×2; neighbours 3 Co at 1.96–2.05 Å
F ×2; neighbours 3 Co at 2.02–2.10 Å
F ×2; neighbours 3 Co at 2.01–2.05 Å
F ×2; neighbours 3 Co at 2.02–2.05 Å
F ×2; neighbours 3 Co at 2.03 Å
Volume 100.0 Å³ per formula unit, formation energy -1780 kJ/mol